## Mixtures of solids and their lowest-energy products at 0 K (computed)

Rh2S3 + 3 Be -> 2 Rh + 3 BeS   -492 ± 30 kJ/mol
Tl2O3 + Au2O3: no products of lower energy found
3 CoO + 2 Er -> 3 Co + Er2O3   -1202 ± 15 kJ/mol

---

La2O3 + Eu: no products of lower energy found
Hg2F2 + MnF2: no products of lower energy found
DyBr3 + TiBr4: no products of lower energy found
FeBr3 + Ho ⟶ Fe + HoBr3   -5.52 ± 0.1 eV
PbTe + Be ⟶ Pb + BeTe   -0.42 ± 0.12 eV
AsCl3 + Y ⟶ As + YCl3   -7.17 ± 0.1 eV

---

PrCl3 + GaCl3: no products of lower energy found
Sb2Se3 + 2 Pm = 2 Sb + Pm2Se3   -226 ± 6 kcal/mol
Ce2O3 + Sn: no products of lower energy found
5 HfTe2 + 5 CrTe3 = Cr5Te8 + 4 HfTe3 + HfTe5   -10 ± 20 kcal/mol

---

Li2S + K2S = 2 KLiS   -0.27 ± 0.14 eV
PBr3 + DyBr3: no products of lower energy found

---

AcBr3 + Al: no products of lower energy found

SrTe + PbTe: no products of lower energy found

IrCl3 + NiCl2: no products of lower energy found

NbBr5 + GaBr3: no products of lower energy found

FeCl2 + 4 Ni = NiCl2 + FeNi3
Formation energies (kcal/mol): FeCl2 -83; Ni 0; NiCl2 -75; FeNi3 -9.
ΔE = 1×(-75) + 1×(-9) − 1×(-83) − 4×(0) = -1 ± 3 kcal/mol

CdI2 + GeI2: no products of lower energy found

EuF2 + Rh: no products of lower energy found

3 CoCl2 + 2 Tm = 3 Co + 2 TmCl3
Formation energies (kcal/mol): CoCl2 -75.0; Tm 0.0; Co 0.0; TmCl3 -239.7.
ΔE = 3×(0.0) + 2×(-239.7) − 3×(-75.0) − 2×(0.0) ≈ -254 ± 5 kcal/mol

---

CoF2 + Ni: no products of lower energy found
Tb2Te3 + 2 Sm = Tb + 2 SmTe + TbTe   -58 ± 6 kcal/mol
LuBr3 + TmBr3: no products of lower energy found
2 AuBr3 + 3 Cd = 2 Au + 3 CdBr2   -200 ± 5 kcal/mol